## Crystal structures (calculated, from a machine-learned potential, ±0.07 eV per atom)

### SbP4O12
Space group P1 (No. 1), 34 atoms in the conventional cell
Cell: a = 6.984 Å, b = 7.627 Å, c = 9.873 Å, α = 92.36 °, β = 108.73 °, γ = 112.87 °
Sb ×1 at 0.0330 0.9954 0.4807; neighbours 6 O at 2.20–2.44 Å
Sb ×1 at 0.0105 0.5267 0.0073; neighbours 6 O at 1.93–1.96 Å
P ×1 at 0.7136 0.7667 0.9565; neighbours 4 O at 1.44–1.61 Å
P ×1 at 0.2756 0.6778 0.5007; neighbours 4 O at 1.44–1.64 Å
P ×1 at 0.9454 0.3284 0.2954; neighbours 4 O at 1.47–1.57 Å
P ×1 at 0.7121 0.2537 0.4940; neighbours 4 O at 1.45–1.64 Å
P ×1 at 0.3024 0.2782 0.0558; neighbours 4 O at 1.44–1.61 Å
P ×1 at 0.5345 0.6934 0.1898; neighbours 4 O at 1.47–1.57 Å
P ×1 at 0.4881 0.3463 0.8259; neighbours 4 O at 1.45–1.58 Å
P ×1 at 0.0176 0.6411 0.6847; neighbours 4 O at 1.49–1.56 Å
O ×1 at 0.5182 0.5600 0.8649; neighbours 2 P at 1.57–1.61 Å
O ×1 at 0.0940 0.6468 0.8506; neighbours 1 P at 1.54 Å, 1 Sb at 1.96 Å
O ×1 at 0.9008 0.4085 0.1544; neighbours 1 P at 1.53 Å, 1 Sb at 1.95 Å
O ×1 at 0.9091 0.7193 0.0441; neighbours 1 P at 1.55 Å, 1 Sb at 1.93 Å
O ×1 at 0.8713 0.1644 0.5532; neighbours 1 P at 1.50 Å, 1 Sb at 2.24 Å
O ×1 at 0.7755 0.3499 0.3595; neighbours 2 P at 1.57–1.64 Å
O ×1 at 0.9918 0.8205 0.6499; neighbours 1 P at 1.49 Å, 1 Sb at 2.20 Å
O ×1 at 0.7978 0.4547 0.6079; neighbours 2 P at 1.56–1.64 Å
O ×1 at 0.6118 0.8008 0.0725; neighbours 2 P at 1.56–1.59 Å
O ×1 at 0.4723 0.1538 0.4534; neighbours 1 P at 1.45 Å
O ×1 at 0.5044 0.4806 0.1525; neighbours 2 P at 1.57–1.61 Å
O ×1 at 0.6963 0.7822 0.3384; neighbours 1 P at 1.47 Å, 1 Sb at 2.21 Å
O ×1 at 0.7223 0.3542 0.8627; neighbours 1 P at 1.53 Å, 1 Sb at 1.94 Å
O ×1 at 0.2529 0.1257 0.1373; neighbours 1 P at 1.44 Å
O ×1 at 0.7520 0.9200 0.8748; neighbours 1 P at 1.44 Å
O ×1 at 0.1177 0.7570 0.4153; neighbours 1 P at 1.50 Å, 1 Sb at 2.25 Å
O ×1 at 0.3336 0.2543 0.6783; neighbours 1 P at 1.45 Å, 1 Sb at 2.44 Å
O ×1 at 0.1179 0.3387 0.9689; neighbours 1 P at 1.55 Å, 1 Sb at 1.93 Å
O ×1 at 0.5159 0.7709 0.5512; neighbours 1 P at 1.44 Å
O ×1 at 0.4006 0.2366 0.9411; neighbours 2 P at 1.58 Å
O ×1 at 0.1859 0.4631 0.4055; neighbours 2 P at 1.57–1.63 Å
O ×1 at 0.9243 0.1286 0.2740; neighbours 1 P at 1.47 Å, 1 Sb at 2.36 Å
O ×1 at 0.1993 0.6145 0.6390; neighbours 2 P at 1.55–1.64 Å
O ×1 at 0.3016 0.6872 0.1599; neighbours 1 P at 1.54 Å, 1 Sb at 1.96 Å
Volume 225.2 Å³ per formula unit, formation energy -36.56 eV per formula unit

### Mg2BeIr5B2
Space group P4/mbm (No. 127), 20 atoms in the conventional cell
Cell: a = 9.174 Å, c = 2.869 Å
Mg ×4 at 0.3245 0.8245 0.0000; neighbours 1 B at 2.53 Å, 10 Ir at 2.69–2.88 Å, 2 Mg at 2.87 Å
Be ×2 at 0.0000 0.0000 0.0000; neighbours 8 Ir at 2.46 Å
B ×4 at 0.1298 0.6298 0.0000; neighbours 6 Ir at 2.15–2.21 Å, 1 Mg at 2.53 Å
Ir ×2 at 0.0000 0.5000 0.5000; neighbours 4 B at 2.21 Å, 4 Mg at 2.69 Å, 6 Ir at 2.77–2.87 Å
Ir ×8 at 0.2057 0.0696 0.5000; neighbours 2 B at 2.15 Å, 2 Be at 2.46 Å, 4 Mg at 2.76–2.88 Å, 6 Ir at 2.77–2.91 Å
Volume 120.7 Å³ per formula unit, formation energy -4.61 eV per formula unit

### LiVF4
Space group Pbcn (No. 60), 24 atoms in the conventional cell
Cell: a = 4.470 Å, b = 11.312 Å, c = 4.825 Å
Li ×4 at 0.0000 0.9466 0.7500; neighbours 6 F at 1.94–2.04 Å
V ×4 at 0.0000 0.6785 0.7500; neighbours 6 F at 1.86–2.01 Å
F ×8 at 0.2312 0.8083 0.9170; neighbours 2 V at 1.97–2.01 Å, 1 Li at 2.04 Å
F ×8 at 0.2488 0.9325 0.4158; neighbours 1 V at 1.86 Å, 2 Li at 1.94–1.97 Å
Volume 61.0 Å³ per formula unit, formation energy -19.16 eV per formula unit

### Cr3N4
Space group P6_3/m (No. 176), 14 atoms in the conventional cell
Cell: a = 7.597 Å, c = 2.748 Å
Cr ×6 at 0.6582 0.1319 0.2500; neighbours 6 N at 1.90–2.04 Å, 2 Cr at 2.60 Å
N ×6 at 0.9519 0.3103 0.2500; neighbours 4 Cr at 1.90–2.04 Å
N ×2 at 0.3333 0.6667 0.2500; neighbours 6 Cr at 2.03 Å
Volume 68.7 Å³ per formula unit, formation energy -1.40 eV per formula unit

### LuRhGe
Space group Pnma (No. 62), 12 atoms in the conventional cell
Cell: a = 6.711 Å, b = 4.203 Å, c = 7.467 Å
Lu ×4 at 0.0071 0.7500 0.3059; neighbours 6 Ge at 2.91–3.44 Å, 6 Rh at 2.94–3.23 Å, 6 Lu at 3.46–4.20 Å
Ge ×4 at 0.2860 0.7500 0.6099; neighbours 4 Rh at 2.50–2.58 Å, 6 Lu at 2.91–3.44 Å
Rh ×4 at 0.8433 0.2500 0.0643; neighbours 4 Ge at 2.50–2.58 Å, 6 Lu at 2.94–3.23 Å, 2 Rh at 3.12 Å
Volume 52.6 Å³ per formula unit, formation energy -3.16 eV per formula unit

### U3Ti
Space group P2_1/m (No. 11), 8 atoms in the conventional cell
Cell: a = 5.928 Å, b = 4.918 Å, c = 6.190 Å, β = 117.87 °
U ×2 at 0.1323 0.2500 0.3728; neighbours 17 U at 2.67–4.80 Å, 4 Ti at 2.86–3.07 Å
U ×2 at 0.2364 0.2500 0.8432; neighbours 15 U at 2.68–4.77 Å, 5 Ti at 3.11–4.35 Å
U ×2 at 0.7251 0.2500 0.9309; neighbours 14 U at 2.67–4.68 Å, 4 Ti at 3.07–3.25 Å
Ti ×2 at 0.3740 0.7500 0.6029; neighbours 13 U at 2.86–4.35 Å, 2 Ti at 3.42 Å
Volume 79.8 Å³ per formula unit, formation energy 0.44 eV per formula unit

### CuTb2Ge2O8
Space group Cm (No. 8), 52 atoms in the conventional cell
Cell: a = 9.491 Å, b = 15.060 Å, c = 5.084 Å, β = 121.90 °
Tb ×4 at 0.0819 0.3807 0.8212; neighbours 8 O at 2.23–2.71 Å
Tb ×4 at 0.0775 0.1201 0.3223; neighbours 8 O at 2.28–2.68 Å
Cu ×4 at 0.3699 0.2926 0.6218; neighbours 5 O at 1.88–2.41 Å
Ge ×2 at 0.8351 0.0000 0.6144; neighbours 4 O at 1.76 Å
Ge ×4 at 0.3226 0.2103 0.0814; neighbours 5 O at 1.76–1.94 Å
Ge ×2 at 0.8329 0.5000 0.0305; neighbours 4 O at 1.75–1.78 Å
O ×4 at 0.1397 0.2342 0.0759; neighbours 1 Ge at 1.76 Å, 2 Tb at 2.38–2.47 Å, 1 Cu at 2.41 Å
O ×4 at 0.3397 0.4062 0.4102; neighbours 1 Ge at 1.77 Å, 1 Cu at 1.96 Å, 2 Tb at 2.55–2.71 Å
O ×2 at 0.5067 0.0000 0.9952; neighbours 1 Ge at 1.75 Å, 2 Tb at 2.28 Å
O ×4 at 0.4953 0.2407 0.4499; neighbours 1 Ge at 1.78 Å, 1 Cu at 1.97 Å, 2 Tb at 2.44 Å
O ×4 at 0.3329 0.0925 0.2471; neighbours 2 Ge at 1.78–1.94 Å, 2 Tb at 2.64–2.68 Å
O ×2 at 0.6623 0.0000 0.6567; neighbours 1 Ge at 1.76 Å, 2 Tb at 2.28 Å
O ×2 at 0.6629 0.5000 0.6496; neighbours 1 Ge at 1.75 Å, 2 Tb at 2.30 Å
O ×4 at 0.3316 0.1692 0.7618; neighbours 1 Ge at 1.78 Å, 1 Cu at 2.09 Å, 2 Tb at 2.35–2.38 Å
O ×2 at 0.5023 0.5000 0.0034; neighbours 1 Ge at 1.76 Å, 2 Tb at 2.28 Å
O ×4 at 0.3255 0.3269 0.9260; neighbours 1 Cu at 1.88 Å, 1 Ge at 1.93 Å, 2 Tb at 2.23–2.31 Å
Volume 154.2 Å³ per formula unit, formation energy -34.32 eV per formula unit

### K2DyCPO7
Space group P2_1/m (No. 11), 24 atoms in the conventional cell
Cell: a = 5.574 Å, b = 7.070 Å, c = 9.964 Å, β = 90.90 °
K ×4 at 0.7491 0.4800 0.7851; neighbours 7 O at 2.57–3.37 Å
Dy ×2 at 0.2078 0.7500 0.6214; neighbours 6 O at 2.26–2.33 Å
P ×2 at 0.2909 0.2500 0.5682; neighbours 4 O at 1.53 Å
C ×2 at 0.2649 0.7500 0.8946; neighbours 3 O at 1.24–1.31 Å
O ×2 at 0.7010 0.2500 0.9820; neighbours 1 C at 1.24 Å, 2 K at 2.57 Å
O ×2 at 0.0532 0.7500 0.8376; neighbours 1 C at 1.30 Å, 1 Dy at 2.33 Å, 2 K at 2.60 Å
O ×2 at 0.4421 0.7500 0.8093; neighbours 1 C at 1.31 Å, 1 Dy at 2.27 Å, 2 K at 2.58 Å
O ×4 at 0.2024 0.0711 0.6393; neighbours 1 P at 1.53 Å, 1 Dy at 2.28 Å, 2 K at 2.96–3.37 Å
O ×2 at 0.8074 0.7500 0.5778; neighbours 1 P at 1.55 Å, 1 Dy at 2.27 Å, 2 K at 2.83 Å
O ×2 at 0.5685 0.2500 0.5655; neighbours 1 P at 1.55 Å, 1 Dy at 2.26 Å, 2 K at 2.89 Å
Volume 196.3 Å³ per formula unit, formation energy -31.79 eV per formula unit


## Crystal structure (±5 kJ/mol per atom)

### RbN3
Space group Amm2 (No. 38), 8 atoms in the conventional cell
Cell: a = 3.847 Å, b = 6.586 Å, c = 5.586 Å
Rb ×2 at 0.0000 0.0000 0.5238; neighbours 12 N at 3.04–3.68 Å
N ×2 at 0.5000 0.0000 0.9625; neighbours 2 N at 1.29 Å, 4 Rb at 3.12–3.68 Å
N ×4 at 0.5000 0.6335 0.6319; neighbours 1 N at 1.29 Å, 4 Rb at 3.04–3.14 Å
Volume 70.8 Å³ per formula unit, formation energy 275 kJ/mol